## Crystal structures of Mg14NbCu (computed, from a machine-learned potential, ±10 kJ/mol)

A) P-6m2, 335.0 Å³ per formula unit, relative energy 0.0 kJ/mol
   Mg: 10 to 12 Mg at 2.98–3.28 Å, 0 to 2 Cu at 2.99–3.13 Å, 0 to 2 Nb at 3.04–3.13 Å
   Nb: 12 Mg at 3.04–3.13 Å
   Cu: 12 Mg at 2.99–3.13 Å

B) Amm2, 336.6 Å³ per formula unit, relative energy 14.6 kJ/mol
   Mg: 8 to 12 Mg at 2.95–3.24 Å, 0 to 2 Cu at 2.92–3.25 Å, 0 to 2 Nb at 2.96–3.17 Å
   Nb: 10 Mg at 2.96–3.17 Å, 2 Cu at 3.12 Å
   Cu: 10 Mg at 2.92–3.25 Å, 2 Nb at 3.12 Å

## Crystal structures of Mg14NbFe (±7 meV/atom)

A) P-6m2, 335.4 Å³ per formula unit, energy above the lowest 13 meV/atom; a = 6.254 Å, c = 9.902 Å
   Mg: 10 to 12 Mg at 2.98–3.28 Å, 0 to 2 Fe at 2.99–3.13 Å, 0 to 2 Nb at 3.03–3.13 Å
   Nb: 12 Mg at 3.03–3.13 Å
   Fe: 12 Mg at 2.99–3.13 Å

B) Amm2, 336.1 Å³ per formula unit, energy above the lowest 0 meV/atom; a = 9.983 Å, b = 6.147 Å, c = 10.952 Å
   Mg: 8 to 12 Mg at 2.96–3.25 Å, 0 to 2 Nb at 2.97–3.19 Å, 0 to 2 Fe at 2.91–3.17 Å
   Nb: 10 Mg at 2.97–3.19 Å, 2 Fe at 3.07 Å
   Fe: 10 Mg at 2.91–3.17 Å, 2 Nb at 3.07 Å

## Crystal structures of Mg14NbNi (±10 kJ/mol)

a) P-6m2, 329.9 Å³ per formula unit, energy above the lowest 8.2 kJ/mol; a = 6.221 Å, c = 9.844 Å
   Mg: 10 to 12 Mg at 2.94–3.28 Å, 0 to 2 Ni at 2.94–3.11 Å, 0 to 2 Nb at 3.04–3.11 Å
   Nb: 12 Mg at 3.04–3.11 Å
   Ni: 12 Mg at 2.94–3.11 Å

b) Pm, 335.5 Å³ per formula unit, energy above the lowest 0.0 kJ/mol; a = 6.170 Å, b = 9.862 Å, c = 6.199 Å, β = 117.2 °
   Mg: 8 to 12 Mg at 2.86–3.47 Å, 0 to 2 Nb at 2.88–3.75 Å, 0 to 1 Ni at 2.81–3.18 Å
   Nb: 1 Ni at 2.51 Å, 12 Mg at 2.88–3.75 Å
   Ni: 1 Nb at 2.51 Å, 8 Mg at 2.81–3.18 Å

## Crystal structures of Mg14NbSi

1) Amm2, 335.6 Å³ per formula unit, energy above the lowest 11.4 kJ/mol
   Mg: 8 to 12 Mg at 3.00–3.20 Å, 0 to 2 Nb at 3.02–3.15 Å, 0 to 2 Si at 3.02–3.12 Å
   Nb: 10 Mg at 3.02–3.15 Å, 2 Si at 3.02 Å
   Si: 10 Mg at 3.02–3.12 Å, 2 Nb at 3.02 Å

2) P-6m2, 336.2 Å³ per formula unit, energy above the lowest 0.0 kJ/mol
   Mg: 10 to 12 Mg at 2.97–3.27 Å, 0 to 2 Si at 3.00–3.12 Å, 0 to 2 Nb at 3.05–3.12 Å
   Nb: 12 Mg at 3.05–3.12 Å
   Si: 12 Mg at 3.00–3.12 Å